## Crystal structures (computed, from a machine-learned potential, ±0.03 eV/atom)

### CuLa2IrO6
Space group P-1 (No. 2), 20 atoms in the conventional cell
Cell: a = 5.573 Å, b = 5.852 Å, c = 7.655 Å, α = 89.75 °, β = 89.80 °, γ = 86.30 °
La ×2 at 0.4905 0.9346 0.7502; neighbours 9 O at 2.41–3.25 Å
La ×2 at 0.0180 0.4397 0.7502; neighbours 9 O at 2.39–3.27 Å
Cu ×1 at 0.5000 0.5000 0.0000; neighbours 6 O at 1.97–2.28 Å
Cu ×1 at 0.0000 0.0000 0.5000; neighbours 6 O at 1.96–2.31 Å
Ir ×1 at 0.5000 0.5000 0.5000; neighbours 6 O at 2.00–2.04 Å
Ir ×1 at 0.0000 0.0000 0.0000; neighbours 6 O at 2.00–2.03 Å
O ×2 at 0.5922 0.5214 0.7527; neighbours 1 Cu at 1.97 Å, 1 Ir at 2.01 Å, 3 La at 2.39–3.27 Å
O ×2 at 0.9088 0.0286 0.7473; neighbours 1 Cu at 1.96 Å, 1 Ir at 2.00 Å, 3 La at 2.43–3.25 Å
O ×2 at 0.3215 0.2207 0.5475; neighbours 1 Ir at 2.00 Å, 1 Cu at 2.31 Å, 3 La at 2.43–2.65 Å
O ×2 at 0.1975 0.7023 0.9527; neighbours 1 Cu at 2.03 Å, 1 Ir at 2.03 Å, 3 La at 2.45–2.72 Å
O ×2 at 0.1946 0.7014 0.5472; neighbours 1 Cu at 2.03 Å, 1 Ir at 2.04 Å, 3 La at 2.43–2.73 Å
O ×2 at 0.2843 0.1867 0.9571; neighbours 1 Ir at 2.01 Å, 1 Cu at 2.28 Å, 3 La at 2.41–2.64 Å
Volume 124.6 Å³ per formula unit, formation energy -2.313 eV/atom

---

### Pd2Tm2O5
Space group Pm (No. 6), 9 atoms in the conventional cell
Cell: a = 4.034 Å, b = 6.917 Å, c = 4.116 Å, β = 92.87 °
Tm ×1 at 0.9975 0.0000 0.9834; neighbours 8 O at 2.28–2.66 Å
Tm ×1 at 0.9183 0.5000 0.2156; neighbours 6 O at 2.12–2.66 Å
Pd ×2 at 0.5057 0.1872 0.4853; neighbours 5 O at 2.02–2.18 Å, 1 Pd at 2.59 Å
O ×2 at 0.0045 0.2044 0.4615; neighbours 2 Pd at 2.02 Å, 3 Tm at 2.30–2.57 Å
O ×1 at 0.4546 0.5000 0.4368; neighbours 2 Tm at 2.12–2.30 Å, 2 Pd at 2.18 Å
O ×2 at 0.5546 0.2050 0.9853; neighbours 2 Pd at 2.06–2.08 Å, 3 Tm at 2.28–2.66 Å
Volume 114.7 Å³ per formula unit, formation energy -1.999 eV/atom

---

### CuCrRhSe4
Space group Imma (No. 74), 28 atoms in the conventional cell
Cell: a = 7.092 Å, b = 7.413 Å, c = 10.235 Å
Cr ×4 at 0.2500 0.2500 0.2500; neighbours 6 Se at 2.49 Å
Cu ×4 at 0.5000 0.2500 0.6310; neighbours 4 Se at 2.35 Å
Rh ×4 at 0.5000 0.5000 0.0000; neighbours 6 Se at 2.48 Å
Se ×8 at 0.7681 0.2500 0.4932; neighbours 1 Cu at 2.37 Å, 2 Rh at 2.48 Å, 1 Cr at 2.49 Å
Se ×8 at 0.0000 0.4854 0.2580; neighbours 1 Cu at 2.35 Å, 1 Rh at 2.48 Å, 2 Cr at 2.49 Å
Volume 134.5 Å³ per formula unit, formation energy -0.532 eV/atom

---

### ZnBi4P2O12
Space group C2/c (No. 15), 608 atoms in the conventional cell
Cell: a = 33.376 Å, b = 10.762 Å, c = 27.535 Å, β = 121.75 °
Volume 262.8 Å³ per formula unit, formation energy -1.855 eV/atom


## Crystal structures (±0.05 eV per atom)

MgSi2
Space group Cm (No. 8), 24 atoms in the conventional cell
Cell: a = 23.362 Å, b = 3.594 Å, c = 5.270 Å, β = 102.60 °
Mg ×2 at 0.4336 0.5000 0.7388
Mg ×2 at 0.3158 0.0000 0.3921
Mg ×2 at 0.1773 0.5000 0.9878
Mg ×2 at 0.4946 0.0000 0.2911
Si ×2 at 0.2562 0.0000 0.8474
Si ×2 at 0.3606 0.0000 0.9400
Si ×2 at 0.0834 0.0000 0.6391
Si ×2 at 0.0853 0.0000 0.1365
Si ×2 at 0.3981 0.5000 0.2168
Si ×2 at 0.2383 0.5000 0.5518
Si ×2 at 0.1345 0.5000 0.4322
Si ×2 at 0.0288 0.5000 0.8267
Volume 54.0 Å³ per formula unit, formation energy 0.33 eV per formula unit

PbAlO3
Space group P4mm (No. 99), 5 atoms in the conventional cell
Cell: a = 3.574 Å, c = 4.543 Å
Al ×1 at 0.0000 0.0000 0.4486
Pb ×1 at 0.5000 0.5000 0.8782
O ×1 at 0.0000 0.0000 0.0525
O ×2 at 0.0000 0.5000 0.5603
Volume 58.0 Å³ per formula unit, formation energy −10.10 eV per formula unit
Same arrangement of atoms: CaSnS3, NdGaO3

EuDyCr4O12
Space group P1 (No. 1), 18 atoms in the conventional cell
Cell: a = 5.419 Å, b = 5.621 Å, c = 7.324 Å, α = 89.73 °, β = 89.70 °, γ = 75.40 °
Eu ×1 at 0.1058 0.8914 0.9914
Dy ×1 at 0.4474 0.6167 0.4998
Cr ×1 at 0.5687 0.0832 0.2332
Cr ×1 at 0.5482 0.0715 0.7164
Cr ×1 at 0.9856 0.4667 0.7508
Cr ×1 at 0.9920 0.4896 0.2528
O ×1 at 0.7139 0.7744 0.3050
O ×1 at 0.2489 0.1648 0.1934
O ×1 at 0.2448 0.1748 0.8191
O ×1 at 0.7005 0.7658 0.7215
O ×1 at 0.7084 0.3003 0.3082
O ×1 at 0.2299 0.6658 0.2385
O ×1 at 0.2186 0.6627 0.7523
O ×1 at 0.7055 0.2969 0.6960
O ×1 at 0.6804 0.0472 0.0103
O ×1 at 0.4257 0.0664 0.5041
O ×1 at 0.9312 0.5101 0.0170
O ×1 at 0.0458 0.4503 0.4902
Volume 215.9 Å³ per formula unit, formation energy −40.78 eV per formula unit

Li4Mn3Sn2O10
Space group P-1 (No. 2), 38 atoms in the conventional cell
Cell: a = 6.617 Å, b = 8.015 Å, c = 8.201 Å, α = 96.00 °, β = 113.65 °, γ = 90.89 °
Li ×2 at 0.3419 0.3061 0.2364
Li ×2 at 0.4023 0.4157 0.5812
Li ×2 at 0.7738 0.2445 0.5217
Li ×2 at 0.9199 0.8921 0.5880
Mn ×2 at 0.8544 0.3481 0.8981
Mn ×1 at 0.5000 0.5000 0.0000
Mn ×1 at 0.0000 0.0000 0.0000
Mn ×2 at 0.3466 0.8513 0.8855
Sn ×2 at 0.0443 0.5471 0.6935
Sn ×2 at 0.5342 0.0532 0.6946
O ×2 at 0.8520 0.5489 0.0567
O ×2 at 0.2653 0.5218 0.3380
O ×2 at 0.6298 0.3915 0.2410
O ×2 at 0.0638 0.3393 0.5348
O ×2 at 0.1426 0.8612 0.2331
O ×2 at 0.5675 0.2619 0.8823
O ×2 at 0.5788 0.8424 0.5389
O ×2 at 0.0457 0.7809 0.8412
O ×2 at 0.3565 0.0769 0.0817
O ×2 at 0.7592 0.0488 0.3355
Volume 197.7 Å³ per formula unit, formation energy −39.56 eV per formula unit

MoSeS
Space group P-3m1 (No. 164), 12 atoms in the conventional cell
Cell: a = 3.209 Å, c = 34.260 Å
Mo ×2 at 0.3333 0.6667 0.7214
Mo ×2 at 0.3333 0.6667 0.0950
Se ×2 at 0.3333 0.6667 0.9543
Se ×2 at 0.6667 0.3333 0.1442
S ×2 at 0.3333 0.6667 0.3236
S ×2 at 0.6667 0.3333 0.7665
Volume 76.4 Å³ per formula unit, formation energy −2.49 eV per formula unit
Same arrangement of atoms: WSeS

NaBa4Mn2O9
Space group C2 (No. 5), 96 atoms in the conventional cell
Cell: a = 17.296 Å, b = 9.949 Å, c = 8.203 Å, β = 90.28 °
Ba ×4 at 0.6775 0.6788 0.5005
Ba ×4 at 0.8412 0.1644 0.9975
Ba ×4 at 0.9875 0.3238 0.2473
Ba ×4 at 0.6552 0.3204 0.7494
Ba ×2 at 0.0000 0.6428 0.5000
Ba ×4 at 0.8331 0.8585 0.7477
Ba ×2 at 0.5000 0.1741 0.0000
Na ×4 at 0.6645 0.9989 0.2604
Na ×2 at 0.0000 0.0002 0.5000
Mn ×4 at 0.6675 0.0003 0.5943
Mn ×4 at 0.5005 0.4985 0.8395
Mn ×4 at 0.8319 0.5034 0.0764
O ×4 at 0.7392 0.0845 0.7569
O ×2 at 0.5000 0.6450 0.0000
O ×4 at 0.5825 0.5726 0.7209
O ×4 at 0.8403 0.6582 0.5278
O ×4 at 0.6623 0.1546 0.0307
O ×4 at 0.7567 0.4213 0.9740
O ×4 at 0.5923 0.0634 0.7585
O ×4 at 0.5918 0.9205 0.0391
O ×4 at 0.5731 0.4255 0.0010
O ×4 at 0.7515 0.4322 0.5299
O ×4 at 0.8273 0.3536 0.2447
O ×4 at 0.9087 0.4123 0.5265
O ×4 at 0.5770 0.5852 0.2818
O ×4 at 0.5035 0.3383 0.2809
Volume 235.3 Å³ per formula unit, formation energy −40.38 eV per formula unit